Crystal structures (computed, ±0.07 eV per atom)

### Tb3Co2Ge3
Space group C2/m (No. 12), 32 atoms in the conventional cell
Cell: a = 10.470 Å, b = 4.159 Å, c = 13.906 Å, β = 90.48 °
Tb ×4 at 0.4161 0.0000 0.3894; neighbours 7 Ge at 2.97–3.20 Å, 4 Co at 3.03–3.20 Å, 7 Tb at 3.47–4.16 Å
Tb ×4 at 0.4194 0.0000 0.1109; neighbours 7 Ge at 2.95–3.27 Å, 4 Co at 3.00–3.15 Å, 7 Tb at 3.53–4.16 Å
Tb ×4 at 0.1375 0.0000 0.2520; neighbours 5 Ge at 2.92–3.17 Å, 4 Co at 3.01–3.27 Å, 8 Tb at 3.47–4.16 Å
Co ×4 at 0.2057 0.5000 0.4007; neighbours 4 Ge at 2.40–2.57 Å, 6 Tb at 3.01–3.20 Å
Co ×4 at 0.2171 0.5000 0.0808; neighbours 4 Ge at 2.37–2.60 Å, 6 Tb at 3.00–3.27 Å, 2 Co at 3.14 Å
Ge ×4 at 0.3344 0.5000 0.2462; neighbours 2 Co at 2.54–2.60 Å, 7 Tb at 2.93–3.17 Å
Ge ×4 at 0.1275 0.0000 0.4622; neighbours 3 Co at 2.40–2.57 Å, 1 Ge at 2.88 Å, 6 Tb at 2.93–3.20 Å
Ge ×4 at 0.1195 0.0000 0.0427; neighbours 3 Co at 2.37–2.43 Å, 1 Ge at 2.76 Å, 6 Tb at 2.92–3.27 Å
Volume 151.4 Å³ per formula unit, formation energy -6.38 eV per formula unit

---

### TbCo6Ge6
Space group P6/mmm (No. 191), 13 atoms in the conventional cell
Cell: a = 5.088 Å, c = 7.807 Å
Tb ×1 at 0.0000 0.0000 0.0000; neighbours 8 Ge at 2.70–2.94 Å, 12 Co at 3.21 Å
Co ×6 at 0.5000 0.5000 0.7483; neighbours 6 Ge at 2.43–2.65 Å, 4 Co at 2.54 Å, 2 Tb at 3.21 Å
Ge ×2 at 0.6667 0.3333 0.0000; neighbours 6 Co at 2.45 Å, 3 Tb at 2.94 Å
Ge ×2 at 0.6667 0.3333 0.5000; neighbours 6 Co at 2.43 Å
Ge ×2 at 0.0000 0.0000 0.6543; neighbours 1 Ge at 2.41 Å, 6 Co at 2.65 Å, 1 Tb at 2.70 Å
Volume 175.0 Å³ per formula unit, formation energy -4.75 eV per formula unit
Same arrangement of atoms: MgMn6Ge6, ScCo6Ge6, ErCo6Ge6, ZrCo6Ge6

---

### Tb2Co3Ge5
Space group C2/c (No. 15), 40 atoms in the conventional cell
Cell: a = 11.018 Å, b = 11.723 Å, c = 5.693 Å, β = 119.25 °
Tb ×8 at 0.2326 0.3616 0.2325; neighbours 10 Ge at 2.88–3.20 Å, 7 Co at 3.04–3.51 Å, 4 Tb at 3.87–4.32 Å
Co ×8 at 0.9015 0.6400 0.3775; neighbours 5 Ge at 2.31–2.41 Å, 5 Tb at 3.04–3.51 Å, 1 Co at 3.15 Å
Co ×4 at 0.0000 0.9961 0.2500; neighbours 6 Ge at 2.40–2.73 Å, 2 Co at 2.85 Å, 4 Tb at 3.30–3.41 Å
Ge ×4 at 0.0000 0.4904 0.2500; neighbours 4 Co at 2.36–2.40 Å, 2 Ge at 2.86 Å, 4 Tb at 3.02–3.20 Å
Ge ×8 at 0.6687 0.5938 0.1736; neighbours 3 Co at 2.31–2.45 Å, 2 Ge at 2.63 Å, 4 Tb at 2.88–3.20 Å
Ge ×4 at 0.0000 0.7853 0.2500; neighbours 3 Co at 2.32–2.47 Å, 4 Ge at 2.63–2.85 Å, 4 Tb at 3.03–3.19 Å
Ge ×4 at 0.0000 0.2289 0.2500; neighbours 3 Co at 2.41–2.73 Å, 4 Ge at 2.64–2.85 Å, 4 Tb at 3.04–3.16 Å
Volume 160.4 Å³ per formula unit, formation energy -6.48 eV per formula unit

---

### Tb3UCo8Ge8
Space group P4/mmm (No. 123), 20 atoms in the conventional cell
Cell: a = 3.954 Å, c = 20.106 Å
Tb ×2 at 0.5000 0.5000 0.2489; neighbours 10 Ge at 3.07–3.77 Å, 8 Co at 3.20–3.21 Å, 4 Tb at 3.95 Å
Tb ×1 at 0.0000 0.0000 0.5000; neighbours 10 Ge at 3.07–3.76 Å, 8 Co at 3.20 Å, 4 Tb at 3.95 Å
U ×1 at 0.0000 0.0000 0.0000; neighbours 10 Ge at 3.07–3.74 Å, 8 Co at 3.18 Å, 4 U at 3.95 Å
Co ×4 at 0.0000 0.5000 0.1239; neighbours 4 Ge at 2.33 Å, 4 Co at 2.80 Å, 2 U at 3.18 Å, 2 Tb at 3.20 Å
Co ×4 at 0.5000 0.0000 0.3748; neighbours 4 Ge at 2.33 Å, 4 Co at 2.80 Å, 4 Tb at 3.20 Å
Ge ×2 at 0.5000 0.5000 0.0627; neighbours 4 Co at 2.33 Å, 1 Ge at 2.52 Å, 4 U at 3.07 Å, 1 Tb at 3.74 Å
Ge ×2 at 0.0000 0.0000 0.3130; neighbours 4 Co at 2.33 Å, 1 Ge at 2.55 Å, 5 Tb at 3.08–3.76 Å
Ge ×2 at 0.5000 0.5000 0.5636; neighbours 4 Co at 2.33 Å, 1 Ge at 2.56 Å, 5 Tb at 3.07–3.77 Å
Ge ×2 at 0.0000 0.0000 0.8138; neighbours 4 Co at 2.34 Å, 1 Ge at 2.55 Å, 4 Tb at 3.07 Å, 1 U at 3.74 Å
Volume 314.3 Å³ per formula unit, formation energy -12.84 eV per formula unit

---

### TbU3Co8Ge8
Space group P4/mmm (No. 123), 20 atoms in the conventional cell
Cell: a = 3.976 Å, c = 19.864 Å
Tb ×1 at 0.0000 0.0000 0.0000; neighbours 10 Ge at 3.09–3.73 Å, 8 Co at 3.21 Å, 4 Tb at 3.98 Å
U ×2 at 0.5000 0.5000 0.2518; neighbours 10 Ge at 3.07–3.73 Å, 8 Co at 3.16–3.18 Å, 4 U at 3.98 Å
U ×1 at 0.0000 0.0000 0.5000; neighbours 10 Ge at 3.08–3.70 Å, 8 Co at 3.17 Å, 4 U at 3.98 Å
Co ×4 at 0.0000 0.5000 0.1266; neighbours 4 Ge at 2.33 Å, 4 Co at 2.81 Å, 2 U at 3.18 Å, 2 Tb at 3.21 Å
Co ×4 at 0.5000 0.0000 0.3755; neighbours 4 Ge at 2.33 Å, 4 Co at 2.81 Å, 4 U at 3.16 Å
Ge ×2 at 0.5000 0.5000 0.0640; neighbours 4 Co at 2.34 Å, 1 Ge at 2.54 Å, 4 Tb at 3.09 Å, 1 U at 3.73 Å
Ge ×2 at 0.0000 0.0000 0.3139; neighbours 4 Co at 2.33 Å, 1 Ge at 2.51 Å, 5 U at 3.07–3.70 Å
Ge ×2 at 0.5000 0.5000 0.5628; neighbours 4 Co at 2.34 Å, 1 Ge at 2.50 Å, 5 U at 3.08–3.68 Å
Ge ×2 at 0.0000 0.0000 0.8122; neighbours 4 Co at 2.33 Å, 1 Ge at 2.51 Å, 4 U at 3.09 Å, 1 Tb at 3.73 Å
Volume 314.0 Å³ per formula unit, formation energy -11.02 eV per formula unit

---

### Co2Ge3Te3
Space group R-3 (No. 148), 96 atoms in the conventional cell
Cell: a = 12.270 Å, c = 15.033 Å
Co ×6 at 0.0000 0.0000 0.7556; neighbours 3 Ge at 2.36 Å, 3 Te at 2.50 Å
Co ×18 at 0.8355 0.6682 0.4192; neighbours 3 Ge at 2.33 Å, 3 Te at 2.51–2.54 Å
Ge ×18 at 0.1728 0.5021 0.5058; neighbours 2 Co at 2.33–2.36 Å, 2 Te at 2.72–2.90 Å
Ge ×18 at 0.7307 0.9484 0.4481; neighbours 2 Co at 2.34 Å, 2 Te at 2.72–2.89 Å
Te ×18 at 0.3870 0.2671 0.2676; neighbours 2 Co at 2.51 Å, 2 Ge at 2.72–2.90 Å
Te ×18 at 0.8200 0.8386 0.3341; neighbours 2 Co at 2.50–2.54 Å, 2 Ge at 2.72–2.89 Å
Volume 163.3 Å³ per formula unit, formation energy -1.96 eV per formula unit
Same arrangement of atoms: Ir2Ge3Se3, Ir2Sn3Te3, Co2Ge3Se3

---

### CoGeTe
Space group Pbca (No. 61), 24 atoms in the conventional cell
Cell: a = 6.157 Å, b = 6.197 Å, c = 11.045 Å
Co ×8 at 0.9991 0.1077 0.1113; neighbours 3 Ge at 2.35–2.37 Å, 3 Te at 2.56–2.58 Å, 1 Co at 2.80 Å
Ge ×8 at 0.6640 0.7703 0.4307; neighbours 3 Co at 2.35–2.37 Å, 1 Te at 2.73 Å
Te ×8 at 0.6185 0.9879 0.1751; neighbours 3 Co at 2.56–2.58 Å, 1 Ge at 2.73 Å
Volume 52.7 Å³ per formula unit, formation energy -0.83 eV per formula unit

---

### ThCo2Ge2
Space group I4/mmm (No. 139), 10 atoms in the conventional cell
Cell: a = 4.084 Å, c = 9.923 Å
Th ×2 at 0.5000 0.5000 0.5000; neighbours 10 Ge at 3.17–3.66 Å, 8 Co at 3.21 Å, 4 Th at 4.08 Å
Co ×4 at 0.5000 0.0000 0.2500; neighbours 4 Ge at 2.36 Å, 4 Co at 2.89 Å, 4 Th at 3.21 Å
Ge ×4 at 0.5000 0.5000 0.1310; neighbours 4 Co at 2.36 Å, 1 Ge at 2.60 Å, 5 Th at 3.17–3.66 Å
Volume 82.7 Å³ per formula unit, formation energy -3.51 eV per formula unit
Same arrangement of atoms: CeRu2P2, GdNi2P2, PrRh2Ge2, CeNi2Ga2